## Crystal structures (calculated, ±3 kJ/mol per atom)

### Ni2PbV2O8
Space group I4_1cd (No. 110), 104 atoms in the conventional cell
Cell: a = 12.208 Å, c = 8.326 Å
V ×16; neighbours 4 O at 1.70–1.74 Å
Ni ×16; neighbours 6 O at 2.01–2.08 Å
Pb ×8; neighbours 8 O at 2.43–3.04 Å
O ×16; neighbours 1 V at 1.73 Å, 2 Ni at 2.01–2.08 Å, 1 Pb at 3.04 Å
O ×16; neighbours 1 V at 1.74 Å, 2 Ni at 2.04–2.07 Å, 1 Pb at 2.93 Å
O ×16; neighbours 1 V at 1.72 Å, 1 Ni at 2.05 Å, 1 Pb at 2.43 Å
O ×16; neighbours 1 V at 1.70 Å, 1 Ni at 2.03 Å, 1 Pb at 2.45 Å
Volume 155.1 Å³ per formula unit, formation energy -2404 kJ/mol

### K2TiO2F4
Space group Cmc2_1 (No. 36), 36 atoms in the conventional cell
Cell: a = 9.297 Å, b = 7.706 Å, c = 7.642 Å
K ×8; neighbours 8 F at 2.66–3.37 Å, 4 O at 2.90–3.19 Å
Ti ×4; neighbours 2 O at 1.71–2.16 Å, 4 F at 1.90–1.93 Å
O ×4; neighbours 2 Ti at 1.71–2.16 Å, 4 K at 2.90–3.19 Å
O ×4; neighbours 4 K at 2.96–3.11 Å
F ×8; neighbours 1 Ti at 1.93 Å, 4 K at 2.68–2.85 Å
F ×4; neighbours 1 Ti at 1.91 Å, 4 K at 2.66–3.37 Å
F ×4; neighbours 1 Ti at 1.90 Å, 4 K at 2.75–3.28 Å
Volume 136.9 Å³ per formula unit, formation energy -2315 kJ/mol

### K3V3As2O14
Space group Pnma (No. 62), 88 atoms in the conventional cell
Cell: a = 7.601 Å, b = 16.433 Å, c = 10.108 Å
K ×8; neighbours 9 O at 2.66–3.00 Å
K ×4; neighbours 7 O at 2.66–2.97 Å
V ×8; neighbours 6 O at 1.64–2.43 Å
V ×4; neighbours 4 O at 1.63–1.84 Å
As ×8; neighbours 4 O at 1.67–1.70 Å
O ×8; neighbours 1 As at 1.67 Å, 1 V at 2.05 Å, 1 K at 2.85 Å
O ×4; neighbours 1 V at 1.63 Å, 2 K at 2.83 Å
O ×8; neighbours 1 As at 1.69 Å, 1 V at 2.00 Å, 2 K at 2.80–2.84 Å
O ×8; neighbours 1 V at 1.64 Å, 3 K at 2.66–2.88 Å
O ×8; neighbours 1 As at 1.70 Å, 1 V at 1.84 Å, 1 K at 2.68 Å
O ×8; neighbours 2 V at 1.64–2.43 Å, 2 K at 2.85–2.87 Å
O ×4; neighbours 1 V at 1.63 Å, 3 K at 2.97–3.00 Å
O ×8; neighbours 1 As at 1.68 Å, 1 V at 2.00 Å, 1 K at 2.66 Å
Volume 315.6 Å³ per formula unit, formation energy -4567 kJ/mol

### CaCo2O4
Space group Imma (No. 74), 28 atoms in the conventional cell
Cell: a = 6.142 Å, b = 6.148 Å, c = 8.461 Å
Ca ×4; neighbours 6 O at 2.24 Å
Co ×4; neighbours 4 O at 1.88 Å
Co ×4; neighbours 6 O at 1.89–2.14 Å
O ×8; neighbours 2 Co at 1.88–1.89 Å, 2 Ca at 2.24 Å
O ×8; neighbours 3 Co at 1.89–2.14 Å, 1 Ca at 2.24 Å
Volume 79.9 Å³ per formula unit, formation energy -1107 kJ/mol

## Crystal structures (±5 kJ/mol per atom)

### KH3P2O6
Space group P2_1/c (No. 14), 48 atoms in the conventional cell
Cell: a = 7.044 Å, b = 10.973 Å, c = 10.268 Å, β = 130.92 °
K ×4 at 0.0565 0.7478 0.9958
P ×4 at 0.5234 0.5857 0.9590
P ×4 at 0.6912 0.9697 0.0646
H ×4 at 0.5969 0.7588 0.1021
H ×4 at 0.9389 0.5823 0.1680
H ×4 at 0.6698 0.9854 0.8435
O ×4 at 0.3439 0.5958 0.7682
O ×4 at 0.4869 0.6795 0.0537
O ×4 at 0.7998 0.5889 0.0347
O ×4 at 0.8592 0.0797 0.1494
O ×4 at 0.7542 0.8630 0.1792
O ×4 at 0.6816 0.9199 0.9159
Volume 149.9 Å³ per formula unit, formation energy -2174 kJ/mol

---

### SrEr2S4
Space group I-42d (No. 122), 28 atoms in the conventional cell
Cell: a = 8.420 Å, c = 8.366 Å
Sr ×4 at 0.0000 0.0000 0.5000
Er ×8 at 0.6241 0.7500 0.6250
S ×16 at 0.9264 0.8271 0.8156
Volume 148.3 Å³ per formula unit, formation energy -1615 kJ/mol
Same arrangement of atoms: SrNd2S4, YbTb2S4, PbLa2S4, CaNd2S4